Crystal structure (computed, ±3 kJ/mol per atom)

CoO
Space group P1 (No. 1), 80 atoms in the conventional cell
Cell: a = 9.180 Å, b = 9.527 Å, c = 10.490 Å, α = 91.50 °, β = 90.34 °, γ = 97.28 °
Co: neighbours 3 to 6 O at 1.84–2.51 Å, 0 to 1 Co at 2.31–2.59 Å
O: neighbours 4 to 5 Co at 1.84–2.51 Å
Volume 22.7 Å³ per formula unit, formation energy -194 kJ/mol